# Polymorphs of LiMn2OF5 (computed, ±6 kJ/mol)

1) Cc, 95.2 Å³ per formula unit, energy above the lowest 0.0 kJ/mol; a = 6.407 Å, b = 6.405 Å, c = 18.584 Å, β = 92.5 °
   Li: 5 F at 1.95–2.15 Å, 1 O at 2.07–2.09 Å
   Mn: 1 O at 1.80 Å, 5 F at 1.89–2.16 Å
   O: 2 Mn at 1.80 Å, 1 Li at 2.07–2.09 Å
   F: 2 Mn at 1.89–2.16 Å, 1 Li at 1.95–2.15 Å

2) Pc, 95.2 Å³ per formula unit, energy above the lowest 26.8 kJ/mol; a = 4.873 Å, b = 4.557 Å, c = 17.153 Å, β = 91.9 °
   Li: 5 F at 1.88–2.33 Å, 1 O at 2.12–2.18 Å
   Mn: 0 to 2 O at 1.75–1.91 Å, 4 to 6 F at 1.84–2.26 Å
   O: 2 Mn at 1.75–1.91 Å, 1 Li at 2.12–2.18 Å
   F: 2 Mn at 1.84–2.26 Å, 1 Li at 1.88–2.33 Å

* * *

# Crystal structures (±0.03 eV per atom)

### LiMnOF2
Space group Pnma (No. 62), 20 atoms in the conventional cell
Cell: a = 5.240 Å, b = 6.949 Å, c = 5.400 Å
Li ×4; neighbours 2 O at 1.97–2.10 Å, 4 F at 2.00–2.36 Å
Mn ×4; neighbours 2 O at 1.86 Å, 4 F at 1.94–2.16 Å
O ×4; neighbours 2 Mn at 1.86 Å, 2 Li at 1.97–2.10 Å
F ×8; neighbours 2 Mn at 1.94–2.16 Å, 2 Li at 2.00–2.36 Å
Volume 49.2 Å³ per formula unit, formation energy -13.00 eV per formula unit

### Li4MnO2F3
Space group P-1 (No. 2), 20 atoms in the conventional cell
Cell: a = 4.987 Å, b = 5.138 Å, c = 7.499 Å, α = 109.57 °, β = 103.75 °, γ = 97.20 °
Li ×1; neighbours 4 F at 1.99–2.13 Å, 2 O at 2.09 Å
Li ×1; neighbours 4 F at 1.99–2.04 Å, 2 O at 2.13 Å
Li ×2; neighbours 3 O at 1.96–2.21 Å, 3 F at 1.97–2.26 Å
Li ×2; neighbours 4 F at 1.97–2.13 Å, 2 O at 2.00–2.17 Å
Li ×2; neighbours 2 O at 1.97–2.04 Å, 4 F at 1.99–2.25 Å
Mn ×2; neighbours 3 O at 1.82–1.93 Å, 3 F at 1.99–2.24 Å, 1 Mn at 2.79 Å
O ×2; neighbours 2 Mn at 1.88–1.93 Å, 4 Li at 2.00–2.21 Å
O ×2; neighbours 1 Mn at 1.82 Å, 5 Li at 1.96–2.09 Å
F ×2; neighbours 5 Li at 1.97–2.13 Å, 1 Mn at 2.18 Å
F ×2; neighbours 1 Mn at 1.99 Å, 5 Li at 2.01–2.26 Å
F ×2; neighbours 5 Li at 1.97–2.08 Å, 1 Mn at 2.24 Å
Volume 85.7 Å³ per formula unit, formation energy -27.08 eV per formula unit

* * *

# Crystal structure (±0.03 eV/atom)

### MgMn6O6F6
Space group P1 (No. 1), 19 atoms in the conventional cell
Cell: a = 3.018 Å, b = 5.211 Å, c = 14.416 Å, α = 79.89 °, β = 89.16 °, γ = 89.17 °
Mg ×1 at 0.5125 0.5021 0.0019; neighbours 4 F at 1.97–1.99 Å, 2 O at 2.04–2.06 Å
Mn ×1 at 0.0120 0.0040 0.9994; neighbours 4 O at 1.95–1.97 Å, 2 F at 2.15 Å
Mn ×1 at 0.0182 0.5174 0.6531; neighbours 3 O at 1.81–2.06 Å, 3 F at 1.95–2.19 Å
Mn ×1 at 0.0059 0.5135 0.3468; neighbours 2 O at 1.82–1.89 Å, 4 F at 1.96–2.14 Å
Mn ×1 at 0.5264 0.9099 0.7890; neighbours 2 O at 1.93–2.03 Å, 2 F at 2.02 Å
Mn ×1 at 0.5038 0.0147 0.4984; neighbours 4 O at 1.93 Å, 2 F at 2.32–2.42 Å
Mn ×1 at 0.5028 0.0275 0.2126; neighbours 3 O at 1.93–2.06 Å, 1 F at 2.07 Å
O ×1 at 0.5648 0.6193 0.7224; neighbours 3 Mn at 1.81–2.06 Å
O ×1 at 0.5079 0.1224 0.0679; neighbours 3 Mn at 1.95–2.06 Å, 1 Mg at 2.04 Å
O ×1 at 0.0049 0.8136 0.2601; neighbours 3 Mn at 1.82–1.93 Å
O ×1 at 0.0041 0.8337 0.5636; neighbours 3 Mn at 1.91–1.93 Å
O ×1 at 0.0036 0.1896 0.4295; neighbours 3 Mn at 1.89–1.95 Å
O ×1 at 0.5160 0.8815 0.9314; neighbours 3 Mn at 1.96–2.03 Å, 1 Mg at 2.06 Å
F ×1 at 0.5150 0.6529 0.4140; neighbours 3 Mn at 1.96–2.42 Å
F ×1 at 0.0187 0.4017 0.9263; neighbours 2 Mg at 1.98 Å, 1 Mn at 2.15 Å
F ×1 at 0.0220 0.1617 0.7466; neighbours 3 Mn at 2.02–2.09 Å
F ×1 at 0.0063 0.6079 0.0745; neighbours 2 Mg at 1.97 Å, 1 Mn at 2.16 Å
F ×1 at 0.4720 0.3353 0.5913; neighbours 3 Mn at 1.95–2.32 Å
F ×1 at 0.4913 0.3636 0.2712; neighbours 3 Mn at 2.04–2.14 Å
Volume 223.2 Å³ per formula unit, formation energy −2.461 eV/atom

* * *

# Reaction energies between solids at 0 K

MnF4 + 4 LiF = Li4MnF8   -28 ± 9 kJ/mol
3 ZnO + Ta2O5 = Zn3Ta2O8   -26 ± 20 kJ/mol